NaMg6Cr polymorphs (calculated, machine-learned potential, ±7 meV/atom)

a) Amm2, 180.7 Å³ per formula unit, energy above the lowest 2 meV/atom; a = 5.130 Å, b = 6.402 Å, c = 11.002 Å
   Na (0.500, 0.500, 0.334): 10 Mg at 3.12–3.25 Å, 2 Cr at 3.22 Å
   Mg (0.500, 0.741, 0.088): 8 Mg at 3.09–3.32 Å, 2 Cr at 3.09 Å, 2 Na at 3.12–3.25 Å
   Mg (0.500, 0.500, 0.835): 10 Mg at 3.14–3.19 Å, 2 Na at 3.20 Å
   Mg (0.000, 0.747, 0.916): 2 Cr at 3.09–3.28 Å, 8 Mg at 3.14–3.24 Å, 2 Na at 3.17 Å
   Mg (0.000, 0.500, 0.664): 10 Mg at 3.17–3.19 Å, 2 Cr at 3.20 Å
   Cr (0.000, 0.500, 0.157): 10 Mg at 3.09–3.28 Å, 2 Na at 3.22 Å
b) Amm2, 180.6 Å³ per formula unit, energy above the lowest 0 meV/atom; a = 5.096 Å, b = 6.531 Å, c = 10.851 Å
   Na (0.500, 0.500, 0.339): 10 Mg at 3.15–3.19 Å, 2 Cr at 3.27 Å
   Mg (0.500, 0.749, 0.087): 8 Mg at 3.13–3.27 Å, 2 Na at 3.15–3.18 Å, 2 Cr at 3.17 Å
   Mg (0.000, 0.737, 0.912): 8 Mg at 3.08–3.44 Å, 2 Cr at 3.09 Å, 2 Na at 3.17 Å
   Mg (0.000, 0.500, 0.161): 10 Mg at 3.12–3.27 Å, 2 Na at 3.19 Å
   Mg (0.000, 0.500, 0.667): 10 Mg at 3.08–3.27 Å, 2 Cr at 3.14 Å
   Cr (0.500, 0.500, 0.836): 10 Mg at 3.09–3.17 Å, 2 Na at 3.27 Å


Relaxed crystal structures (±3 kJ/mol per atom)

### Na2CrO4
Space group P-1 (No. 2), 14 atoms in the conventional cell
Cell: a = 5.562 Å, b = 5.767 Å, c = 7.522 Å, α = 79.62 °, β = 73.93 °, γ = 65.71 °
Na ×2 at 0.1944 0.2700 0.1315; neighbours 6 O at 2.32–2.49 Å
Na ×2 at 0.7893 0.7787 0.4141; neighbours 5 O at 2.30–2.43 Å
Cr ×2 at 0.4124 0.7006 0.2358; neighbours 4 O at 1.63–1.66 Å
O ×2 at 0.3247 0.8415 0.0419; neighbours 1 Cr at 1.63 Å, 2 Na at 2.44–2.49 Å
O ×2 at 0.7449 0.5488 0.1919; neighbours 1 Cr at 1.65 Å, 3 Na at 2.32–2.46 Å
O ×2 at 0.3297 0.9261 0.3761; neighbours 1 Cr at 1.66 Å, 3 Na at 2.30–2.47 Å
O ×2 at 0.2477 0.5091 0.3301; neighbours 1 Cr at 1.66 Å, 3 Na at 2.33–2.35 Å
Volume 105.4 Å³ per formula unit, formation energy -1316 kJ/mol

### Na2Cr2O5
Space group Ima2 (No. 46), 36 atoms in the conventional cell
Cell: a = 13.837 Å, b = 5.448 Å, c = 5.262 Å
Na ×8 at 0.8953 0.9717 0.5001; neighbours 8 O at 2.27–2.85 Å
Cr ×4 at 0.0000 0.0000 0.0115; neighbours 6 O at 1.89–2.04 Å
Cr ×4 at 0.7500 0.0748 0.9518; neighbours 4 O at 1.71–1.81 Å
O ×8 at 0.5145 0.2475 0.7634; neighbours 2 Cr at 1.89–1.92 Å, 4 Na at 2.33–2.46 Å
O ×8 at 0.8555 0.9308 0.0302; neighbours 2 Cr at 1.71–2.04 Å, 3 Na at 2.27–2.85 Å
O ×4 at 0.7500 0.1347 0.6133; neighbours 2 Cr at 1.80 Å, 2 Na at 2.28 Å
Volume 99.2 Å³ per formula unit, formation energy -1693 kJ/mol


NaCrS2 polymorphs (±0.6 kcal/mol)

A) P-3m1, 70.6 Å³ per formula unit, relative energy 0.9 kcal/mol; a = 3.528 Å, c = 6.546 Å
   Na (0.000, 0.000, 0.000): 6 S at 2.83 Å
   Cr (0.000, 0.000, 0.500): 6 S at 2.42 Å
   S (0.333, 0.667, 0.299): 3 Cr at 2.42 Å, 3 Na at 2.83 Å

B) R-3m, 70.1 Å³ per formula unit, relative energy 0.0 kcal/mol; a = 3.547 Å, c = 19.300 Å
   Na (0.667, 0.333, 0.833): 6 S at 2.81 Å
   Cr (0.000, 0.000, 0.000): 6 S at 2.43 Å
   S (0.000, 0.000, 0.734): 3 Cr at 2.43 Å, 3 Na at 2.81 Å


Na3CrO4 polymorphs (±1.2 kcal/mol)

a) P2_1, 108.4 Å³ per formula unit, energy above the lowest 0.4 kcal/mol; a = 5.593 Å, b = 5.732 Å, c = 6.787 Å, β = 94.6 °
   Na (0.718, 0.067, 0.689): 6 O at 2.26–2.92 Å
   Na (0.792, 0.549, 0.502): 6 O at 2.29–2.82 Å
   Na (0.209, 0.950, 0.977): 5 O at 2.32–2.46 Å
   Cr (0.741, 0.986, 0.228): 4 O at 1.68–1.73 Å
   O (0.890, 0.231, 0.320): 1 Cr at 1.73 Å, 5 Na at 2.29–2.92 Å
   O (0.442, 0.383, 0.601): 1 Cr at 1.71 Å, 4 Na at 2.33–2.42 Å
   O (0.609, 0.059, 0.006): 1 Cr at 1.68 Å, 3 Na at 2.28–2.46 Å
   O (0.045, 0.276, 0.796): 1 Cr at 1.71 Å, 5 Na at 2.26–2.82 Å

b) Pnma, 118.2 Å³ per formula unit, energy above the lowest 0.0 kcal/mol; a = 12.118 Å, b = 7.093 Å, c = 5.500 Å
   Na (0.164, 0.995, 0.287): 4 O at 2.21–2.32 Å
   Na (0.072, 0.750, 0.725): 4 O at 2.25–2.37 Å
   Cr (0.410, 0.750, 0.299): 4 O at 1.70 Å
   O (0.403, 0.750, 0.608): 1 Cr at 1.70 Å, 3 Na at 2.21–2.25 Å
   O (0.346, 0.548, 0.203): 1 Cr at 1.71 Å, 3 Na at 2.28–2.34 Å
   O (0.044, 0.750, 0.299): 1 Cr at 1.71 Å, 3 Na at 2.27–2.37 Å


NaMg14Cr polymorphs (±2 kcal/mol)

1) Amm2, 361.7 Å³ per formula unit, energy above the lowest 2.3 kcal/mol; a = 10.241 Å, b = 6.406 Å, c = 11.026 Å
   Na: 10 Mg at 3.16–3.20 Å, 2 Cr at 3.20 Å
   Mg: 8 to 12 Mg at 3.11–3.27 Å, 0 to 2 Cr at 3.08–3.22 Å, 0 to 2 Na at 3.16–3.20 Å
   Cr: 10 Mg at 3.08–3.22 Å, 2 Na at 3.20 Å
2) P-6m2, 361.1 Å³ per formula unit, energy above the lowest 0.0 kcal/mol; a = 6.381 Å, c = 10.240 Å
   Na: 12 Mg at 3.19–3.23 Å
   Mg: 10 to 12 Mg at 3.08–3.24 Å, 0 to 2 Na at 3.19–3.23 Å, 0 to 2 Cr at 3.06–3.19 Å
   Cr: 12 Mg at 3.06–3.19 Å


Relaxed crystal structures (±0.05 eV per atom)

### CrFeCoNi
Space group P1 (No. 1), 64 atoms in the conventional cell
Cell: a = 10.026 Å, b = 10.031 Å, c = 10.036 Å, α = 90.10 °, β = 119.94 °, γ = 119.91 °
Cr: neighbours 0 to 6 Fe at 2.40–3.51 Å, 0 to 7 Co at 2.40–2.57 Å, 1 to 5 Ni at 2.47–2.60 Å, 1 to 6 Cr at 2.43–3.47 Å
Fe: neighbours 1 to 7 Cr at 2.40–3.51 Å, 2 to 6 Fe at 2.48–3.55 Å, 0 to 5 Co at 2.45–3.50 Å, 0 to 5 Ni at 2.48–2.57 Å
Co: neighbours 1 to 6 Cr at 2.40–2.57 Å, 1 to 5 Co at 2.48–2.55 Å, 1 to 6 Fe at 2.45–3.50 Å, 0 to 6 Ni at 2.47–2.54 Å
Ni: neighbours 0 to 6 Cr at 2.47–2.60 Å, 1 to 5 Co at 2.47–2.54 Å, 1 to 6 Fe at 2.48–2.57 Å, 1 to 6 Ni at 2.49–2.53 Å
Volume 44.7 Å³ per formula unit, formation energy 0.39 eV per formula unit

### Pr5NiPb3
Space group P6_3/mcm (No. 193), 18 atoms in the conventional cell
Cell: a = 9.392 Å, c = 6.771 Å
Pr ×6 at 0.7551 0.7551 0.2500; neighbours 2 Ni at 2.86 Å, 5 Pb at 3.25–3.67 Å, 10 Pr at 3.98–4.09 Å
Pr ×4 at 0.6667 0.3333 0.0000; neighbours 6 Pb at 3.34 Å, 8 Pr at 3.39–3.99 Å
Ni ×2 at 0.0000 0.0000 0.5000; neighbours 6 Pr at 2.86 Å
Pb ×6 at 0.6042 0.0000 0.2500; neighbours 9 Pr at 3.25–3.67 Å
Volume 258.6 Å³ per formula unit, formation energy -6.33 eV per formula unit
Same arrangement of atoms: Tb5Si3C, Dy5Si3C, La5Sn3C, La5ZnPb3

### Ba2Bi2F11
Space group P3_2 (No. 145), 45 atoms in the conventional cell
Cell: a = 7.144 Å, c = 16.194 Å
Ba ×3 at 0.0424 0.4201 0.6575; neighbours 11 F at 2.64–3.52 Å
Ba ×3 at 0.7568 0.7040 0.8007; neighbours 11 F at 2.58–3.45 Å
Bi ×3 at 0.1709 0.3493 0.8844; neighbours 5 F at 2.04–2.37 Å
Bi ×3 at 0.3898 0.0936 0.7089; neighbours 7 F at 2.10–2.42 Å
F ×3 at 0.3701 0.4927 0.0524; neighbours 1 Bi at 2.10 Å, 2 Ba at 2.94–3.44 Å
F ×3 at 0.9563 0.8043 0.9501; neighbours 1 Bi at 2.21 Å, 2 Ba at 2.72 Å
F ×3 at 0.8793 0.8274 0.4584; neighbours 1 Bi at 2.20 Å, 2 Ba at 2.58–2.88 Å
F ×3 at 0.2459 0.5564 0.2330; neighbours 1 Bi at 2.24 Å, 2 Ba at 2.64–2.71 Å
F ×3 at 0.4598 0.9233 0.1548; neighbours 1 Bi at 2.04 Å, 2 Ba at 2.76–3.08 Å
F ×3 at 0.0408 0.6450 0.0908; neighbours 2 Bi at 2.37–2.42 Å, 2 Ba at 2.69–2.83 Å
F ×3 at 0.9344 0.3246 0.9707; neighbours 1 Bi at 2.13 Å, 2 Ba at 2.72–3.52 Å
F ×3 at 0.7097 0.9115 0.0337; neighbours 1 Bi at 2.14 Å, 2 Ba at 2.64–2.67 Å
F ×3 at 0.5777 0.4063 0.9337; neighbours 1 Bi at 2.17 Å, 2 Ba at 2.84–2.93 Å
F ×3 at 0.6790 0.3747 0.4211; neighbours 1 Bi at 2.10 Å, 2 Ba at 2.65–2.71 Å
F ×3 at 0.3019 0.0373 0.8357; neighbours 1 Bi at 2.13 Å, 2 Ba at 2.69–3.45 Å
Volume 238.6 Å³ per formula unit, formation energy -43.87 eV per formula unit

### KH3PO4F
Space group P2_1/c (No. 14), 40 atoms in the conventional cell
Cell: a = 6.378 Å, b = 7.521 Å, c = 9.456 Å, β = 101.51 °
K ×4 at 0.3447 0.2707 0.4545; neighbours 3 F at 2.64–3.38 Å, 8 O at 2.74–3.55 Å
P ×4 at 0.1170 0.7928 0.3299; neighbours 4 O at 1.50–1.58 Å
H ×4 at 0.3994 0.9778 0.2616; neighbours 1 F at 1.00 Å
H ×4 at 0.8967 0.0114 0.3410; neighbours 1 O at 1.00 Å
H ×4 at 0.8697 0.1678 0.9660; neighbours 1 O at 0.99 Å
O ×4 at 0.1418 0.6288 0.4354; neighbours 1 H at 0.99 Å, 1 P at 1.57 Å, 3 K at 2.98–3.55 Å
O ×4 at 0.9010 0.6208 0.8523; neighbours 1 H at 1.00 Å, 1 P at 1.58 Å, 2 K at 2.86–3.12 Å
O ×4 at 0.0914 0.7785 0.6788; neighbours 1 P at 1.50 Å, 1 K at 2.84 Å
O ×4 at 0.3003 0.5790 0.8733; neighbours 1 P at 1.51 Å, 2 K at 2.74–2.90 Å
F ×4 at 0.4682 0.0250 0.1834; neighbours 1 H at 1.00 Å, 3 K at 2.64–3.38 Å
Volume 111.1 Å³ per formula unit, formation energy -20.06 eV per formula unit

### Pb4NdF11
Space group R3m (No. 160), 48 atoms in the conventional cell
Cell: a = 4.092 Å, c = 51.402 Å
Nd ×3 at 0.3333 0.6667 0.1056; neighbours 11 F at 2.36–2.66 Å
Pb ×3 at 0.0000 0.0000 0.0425; neighbours 7 F at 2.49–2.54 Å
Pb ×3 at 0.3333 0.6667 0.3091; neighbours 8 F at 2.49–2.57 Å
Pb ×3 at 0.0000 0.0000 0.2418; neighbours 8 F at 2.51–2.65 Å
Pb ×3 at 0.6667 0.3333 0.1739; neighbours 8 F at 2.35–2.64 Å
F ×3 at 0.3333 0.6667 0.3576; neighbours 4 Pb at 2.49–2.54 Å
F ×3 at 0.6667 0.3333 0.3274; neighbours 4 Pb at 2.49–2.54 Å
F ×3 at 0.6667 0.3333 0.2253; neighbours 4 Pb at 2.51–2.64 Å
F ×3 at 0.0000 0.0000 0.2919; neighbours 4 Pb at 2.52–2.57 Å
F ×3 at 0.3333 0.6667 0.2591; neighbours 4 Pb at 2.52–2.57 Å
F ×3 at 0.3333 0.6667 0.1530; neighbours 1 Nd at 2.44 Å, 3 Pb at 2.60 Å
F ×3 at 0.0000 0.0000 0.1902; neighbours 4 Pb at 2.51–2.65 Å
F ×3 at 0.0000 0.0000 0.1047; neighbours 3 Nd at 2.36 Å
F ×3 at 0.6667 0.3333 0.1282; neighbours 1 Pb at 2.35 Å, 3 Nd at 2.63 Å
F ×3 at 0.6667 0.3333 0.0818; neighbours 3 Nd at 2.66 Å
F ×3 at 0.3333 0.6667 0.0591; neighbours 1 Nd at 2.39 Å, 3 Pb at 2.51 Å
Volume 248.7 Å³ per formula unit, formation energy -44.95 eV per formula unit

### Nb4O9
Space group P1 (No. 1), 13 atoms in the conventional cell
Cell: a = 4.970 Å, b = 5.512 Å, c = 6.810 Å, α = 107.68 °, β = 107.94 °, γ = 92.08 °
Nb ×1 at 0.3736 0.2575 0.2852; neighbours 5 O at 1.82–2.22 Å
Nb ×1 at 0.1551 0.1996 0.7372; neighbours 5 O at 1.80–2.10 Å
Nb ×1 at 0.5864 0.7147 0.7117; neighbours 5 O at 1.86–2.16 Å
Nb ×1 at 0.8968 0.7485 0.2678; neighbours 6 O at 1.79–2.16 Å
O ×1 at 0.1224 0.1307 0.4099; neighbours 3 Nb at 1.93–2.13 Å
O ×1 at 0.2548 0.6462 0.4015; neighbours 3 Nb at 1.92–2.22 Å
O ×1 at 0.8764 0.8826 0.5951; neighbours 3 Nb at 1.97–2.16 Å
O ×1 at 0.8776 0.7198 0.9724; neighbours 2 Nb at 1.91–1.94 Å
O ×1 at 0.1042 0.2595 0.0053; neighbours 2 Nb at 1.85–1.97 Å
O ×1 at 0.3056 0.5487 0.7741; neighbours 2 Nb at 1.86–1.95 Å
O ×1 at 0.5711 0.9865 0.2440; neighbours 2 Nb at 1.82–2.12 Å
O ×1 at 0.6637 0.4676 0.2229; neighbours 2 Nb at 1.79–2.04 Å
O ×1 at 0.4862 0.0662 0.7834; neighbours 2 Nb at 1.80–1.97 Å
Volume 167.4 Å³ per formula unit, formation energy -33.39 eV per formula unit

### MnGa2N3
Space group Cmc2_1 (No. 36), 24 atoms in the conventional cell
Cell: a = 9.772 Å, b = 5.558 Å, c = 5.124 Å
Mn ×4 at 0.0000 0.1578 0.9913; neighbours 4 N at 1.94–2.02 Å
Ga ×8 at 0.1692 0.6615 0.9928; neighbours 4 N at 1.93–1.98 Å
N ×8 at 0.1703 0.6681 0.3715; neighbours 3 Ga at 1.93 Å, 1 Mn at 2.02 Å
N ×4 at 0.5000 0.6799 0.3682; neighbours 2 Mn at 1.94–1.98 Å, 2 Ga at 1.98 Å
Volume 69.6 Å³ per formula unit, formation energy -2.46 eV per formula unit

### CeU2O6
Space group P-3m1 (No. 164), 9 atoms in the conventional cell
Cell: a = 3.861 Å, c = 9.311 Å
Ce ×1 at 0.0000 0.0000 0.5000; neighbours 8 O at 2.41–2.48 Å
U ×2 at 0.3333 0.6667 0.1661; neighbours 8 O at 2.19–2.37 Å
O ×2 at 0.0000 0.0000 0.7666; neighbours 3 U at 2.32 Å, 1 Ce at 2.48 Å
O ×2 at 0.3333 0.6667 0.4015; neighbours 1 U at 2.19 Å, 3 Ce at 2.41 Å
O ×2 at 0.6667 0.3333 0.0804; neighbours 4 U at 2.30–2.37 Å
Volume 120.2 Å³ per formula unit, formation energy -34.23 eV per formula unit


Relaxed crystal structures (±1.2 kcal/mol per atom)

CrNiP
Space group P-62m (No. 189), 9 atoms in the conventional cell
Cell: a = 5.845 Å, c = 3.517 Å
Cr ×3 at 0.0000 0.4072 0.0000; neighbours 5 P at 2.38–2.50 Å, 6 Ni at 2.65–2.73 Å, 4 Cr at 3.07 Å
Ni ×3 at 0.0000 0.7458 0.5000; neighbours 4 P at 2.22–2.30 Å, 2 Ni at 2.57 Å, 6 Cr at 2.65–2.73 Å
P ×2 at 0.3333 0.6667 0.5000; neighbours 3 Ni at 2.22 Å, 6 Cr at 2.50 Å
P ×1 at 0.0000 0.0000 0.0000; neighbours 6 Ni at 2.30 Å, 3 Cr at 2.38 Å
Volume 34.7 Å³ per formula unit, formation energy -38 kcal/mol

Ce2IrRhGe2
Space group Pmc2_1 (No. 26), 12 atoms in the conventional cell
Cell: a = 4.423 Å, b = 7.463 Å, c = 7.108 Å
Ce ×2 at 0.5000 0.4510 0.5135; neighbours 2 Ir at 2.95–3.26 Å, 4 Rh at 3.04–3.23 Å, 6 Ge at 3.07–3.22 Å, 8 Ce at 3.63–5.01 Å
Ce ×2 at 0.0000 0.0534 0.4860; neighbours 2 Rh at 2.92–3.30 Å, 4 Ir at 3.05–3.24 Å, 6 Ge at 3.07–3.21 Å, 8 Ce at 3.64–5.01 Å
Ge ×2 at 0.5000 0.1632 0.1803; neighbours 2 Rh at 2.57 Å, 2 Ir at 2.57–2.72 Å, 6 Ce at 3.07–3.21 Å
Ge ×2 at 0.0000 0.3331 0.8178; neighbours 2 Ir at 2.55 Å, 2 Rh at 2.59–2.75 Å, 6 Ce at 3.07–3.22 Å
Ir ×2 at 0.5000 0.1627 0.7980; neighbours 4 Ge at 2.55–2.72 Å, 6 Ce at 2.95–3.26 Å
Rh ×2 at 0.0000 0.3375 0.2044; neighbours 4 Ge at 2.57–2.75 Å, 6 Ce at 2.92–3.30 Å
Volume 117.3 Å³ per formula unit, formation energy -133 kcal/mol